# Crystal structure (computed, machine-learned potential, ±1.2 kcal/mol per atom)

LiV5H18N2O19
Space group P-1 (No. 2), 90 atoms in the conventional cell
Cell: a = 8.408 Å, b = 10.091 Å, c = 11.124 Å, α = 67.92 °, β = 86.97 °, γ = 67.46 °
Li ×2 at 0.5614 0.3442 0.1316; neighbours 6 O at 2.06–2.23 Å
V ×2 at 0.0315 0.8041 0.2339; neighbours 6 O at 1.59–2.36 Å
V ×2 at 0.1906 0.5042 0.4805; neighbours 6 O at 1.68–2.10 Å
V ×2 at 0.0234 0.4936 0.7439; neighbours 6 O at 1.63–2.22 Å
V ×2 at 0.8729 0.7925 0.4949; neighbours 6 O at 1.61–2.25 Å
V ×2 at 0.6724 0.7922 0.2710; neighbours 6 O at 1.60–2.29 Å
H ×2 at 0.2374 0.5674 0.0641; neighbours 1 O at 0.97 Å
H ×2 at 0.2363 0.5063 0.9581; neighbours 1 O at 0.96 Å
H ×2 at 0.5803 0.4508 0.7302; neighbours 1 O at 0.97 Å
H ×2 at 0.4026 0.4516 0.7737; neighbours 1 O at 0.97 Å
H ×2 at 0.8734 0.0944 0.2762; neighbours 1 O at 0.97 Å
H ×2 at 0.8952 0.2499 0.2306; neighbours 1 O at 0.97 Å
H ×2 at 0.5030 0.0983 0.3251; neighbours 1 O at 0.97 Å
H ×2 at 0.3601 0.2567 0.3206; neighbours 1 O at 0.97 Å
H ×2 at 0.6648 0.1088 0.0580; neighbours 1 O at 0.97 Å
H ×2 at 0.5781 0.2674 0.9409; neighbours 1 O at 0.97 Å
H ×2 at 0.7454 0.1052 0.5348; neighbours 1 N at 1.02 Å
H ×2 at 0.5840 0.2712 0.5278; neighbours 1 N at 1.02 Å
H ×2 at 0.6121 0.2226 0.3977; neighbours 1 N at 1.03 Å
H ×2 at 0.7561 0.2763 0.4449; neighbours 1 N at 1.03 Å
H ×2 at 0.7405 0.9282 0.8748; neighbours 1 N at 1.02 Å
H ×2 at 0.8386 0.7427 0.8871; neighbours 1 N at 1.03 Å
H ×2 at 0.8314 0.7867 0.0187; neighbours 1 N at 1.02 Å
H ×2 at 0.6485 0.8032 0.9490; neighbours 1 N at 1.03 Å
N ×2 at 0.6742 0.2187 0.4768; neighbours 4 H at 1.02 Å
N ×2 at 0.7656 0.8148 0.9322; neighbours 4 H at 1.02 Å
O ×2 at 0.8420 0.8904 0.5860; neighbours 1 V at 1.61 Å
O ×2 at 0.9928 0.6013 0.8283; neighbours 1 V at 1.63 Å
O ×2 at 0.1157 0.9112 0.1320; neighbours 1 V at 1.59 Å
O ×2 at 0.4784 0.8894 0.2017; neighbours 1 V at 1.60 Å
O ×2 at 0.9846 0.8818 0.3619; neighbours 2 V at 1.83 Å
O ×2 at 0.2415 0.6370 0.3556; neighbours 2 V at 1.70–2.01 Å
O ×2 at 0.2485 0.3643 0.7953; neighbours 2 V at 1.81–1.87 Å
O ×2 at 0.6701 0.8765 0.3964; neighbours 2 V at 1.79–1.88 Å
O ×2 at 0.3761 0.3751 0.5761; neighbours 2 V at 1.68–2.05 Å
O ×2 at 0.0637 0.6457 0.1673; neighbours 2 V at 1.78–1.93 Å
O ×2 at 0.7999 0.8922 0.1698; neighbours 2 V at 1.81–1.85 Å
O ×2 at 0.1032 0.6243 0.5824; neighbours 3 V at 1.89–2.05 Å
O ×2 at 0.1854 0.3809 0.3846; neighbours 3 V at 1.93–1.98 Å
O ×2 at 0.9337 0.6271 0.3928; neighbours 6 V at 2.08–2.36 Å
O ×2 at 0.3141 0.5137 0.0137; neighbours 2 H at 0.96 Å, 2 Li at 2.20–2.23 Å
O ×2 at 0.4951 0.4819 0.7870; neighbours 2 H at 0.97 Å, 1 Li at 2.15 Å
O ×2 at 0.8110 0.2060 0.2319; neighbours 2 H at 0.97 Å, 1 Li at 2.10 Å
O ×2 at 0.4653 0.2104 0.2846; neighbours 2 H at 0.97 Å, 1 Li at 2.08 Å
O ×2 at 0.5676 0.2089 0.0303; neighbours 2 H at 0.97 Å, 1 Li at 2.06 Å
Volume 401.6 Å³ per formula unit, formation energy -1587 kcal/mol